## Relaxed crystal structures (calculated, ±0.03 eV per atom)

LiZrSe2
Space group P-3m1 (No. 164), 4 atoms in the conventional cell
Cell: a = 3.704 Å, c = 6.601 Å
Li ×1 at 0.0000 0.0000 0.5000
Zr ×1 at 0.0000 0.0000 0.0000
Se ×2 at 0.6667 0.3333 0.7470
Volume 78.4 Å³ per formula unit, formation energy -6.23 eV per formula unit

Li3V2P3O12
Space group P1 (No. 1), 80 atoms in the conventional cell
Cell: a = 9.141 Å, b = 10.582 Å, c = 11.336 Å, α = 82.49 °, β = 81.66 °, γ = 84.71 °
Li: neighbours 3 to 5 O at 1.79–2.28 Å
V: neighbours 4 to 6 O at 1.60–2.13 Å
P: neighbours 2 to 3 O at 1.48–1.85 Å, 0 to 2 P at 2.16–2.34 Å
O: neighbours 0 to 2 P at 1.48–1.85 Å, 0 to 2 V at 1.60–2.13 Å, 0 to 1 O at 1.39–1.50 Å, 0 to 3 Li at 1.79–2.28 Å
Volume 268.2 Å³ per formula unit, formation energy -41.00 eV per formula unit